## Relaxed crystal structure (calculated, machine-learned potential, ±3 kJ/mol per atom)

### Cs2NaYbCl6
Space group Fm-3m (No. 225), 40 atoms in the conventional cell
Cell: a = 10.564 Å
Cs ×8 at 0.2500 0.7500 0.7500; neighbours 12 Cl at 3.74 Å
Na ×4 at 0.0000 0.0000 0.5000; neighbours 6 Cl at 2.71 Å
Yb ×4 at 0.5000 0.0000 0.5000; neighbours 6 Cl at 2.57 Å
Cl ×24 at 0.0000 0.2564 0.5000; neighbours 1 Yb at 2.57 Å, 1 Na at 2.71 Å, 4 Cs at 3.74 Å
Volume 294.7 Å³ per formula unit, formation energy -2343 kJ/mol
Same arrangement of atoms: ZnY2SnO6, Rb2HgYF6, Cs2KPrCl6, Ba2TbWO6